Crystal structure (calculated, ±0.007 eV per atom)

S
Space group P2 (No. 3), 80 atoms in the conventional cell
Cell: a = 13.825 Å, b = 8.998 Å, c = 17.178 Å, β = 113.02 °
S ×1 at 0.0000 0.0024 0.5000
S ×1 at 0.0000 0.5043 0.0000
S ×1 at 0.5000 0.2178 0.5000
S ×1 at 0.5000 0.7193 0.0000
S ×2 at 0.1290 0.6408 0.0539
S ×2 at 0.1857 0.6833 0.9612
S ×2 at 0.2910 0.5150 0.9696
S ×2 at 0.4329 0.5819 0.0609
S ×2 at 0.0721 0.0532 0.0503
S ×2 at 0.1614 0.2131 0.0234
S ×2 at 0.2178 0.1123 0.9417
S ×2 at 0.3536 0.0049 0.0180
S ×2 at 0.5272 0.1603 0.9519
S ×2 at 0.0425 0.7870 0.1933
S ×2 at 0.0141 0.7138 0.7185
S ×2 at 0.1127 0.8804 0.7108
S ×2 at 0.2562 0.8437 0.8087
S ×2 at 0.3343 0.6936 0.7634
S ×2 at 0.3935 0.8156 0.6904
S ×2 at 0.5323 0.9059 0.7746
S ×2 at 0.6452 0.7435 0.7951
S ×2 at 0.7003 0.7611 0.6995
S ×2 at 0.1755 0.9089 0.2601
S ×2 at 0.1124 0.3822 0.2115
S ×2 at 0.0136 0.2149 0.2180
S ×2 at 0.0431 0.2855 0.6934
S ×2 at 0.1759 0.4085 0.7594
S ×2 at 0.3005 0.2616 0.8007
S ×2 at 0.3557 0.2423 0.7054
S ×2 at 0.4681 0.4055 0.7252
S ×2 at 0.6072 0.3168 0.8098
S ×2 at 0.6669 0.1939 0.7375
S ×2 at 0.7441 0.3432 0.6911
S ×2 at 0.7821 0.6106 0.5581
S ×2 at 0.1615 0.7112 0.5237
S ×2 at 0.0720 0.5511 0.5504
S ×2 at 0.3537 0.5033 0.5182
S ×2 at 0.4729 0.6586 0.5482
S ×2 at 0.8142 0.1812 0.5387
S ×2 at 0.1291 0.1388 0.5540
S ×2 at 0.7086 0.0131 0.5301
S ×2 at 0.4332 0.0804 0.5611
Volume 24.6 Å³ per formula unit, formation energy 0.00 eV per formula unit

* * *

Crystal structure (±0.03 eV/atom)

### HfP2O7
Space group P-1 (No. 2), 20 atoms in the conventional cell
Cell: a = 5.023 Å, b = 7.118 Å, c = 8.397 Å, α = 91.84 °, β = 94.21 °, γ = 106.00 °
Hf ×1 at 0.0000 0.0000 0.0000
Hf ×1 at 0.5000 0.5000 0.5000
P ×2 at 0.5026 0.1351 0.7605
P ×2 at 0.1290 0.7533 0.6879
O ×2 at 0.3380 0.1702 0.8969
O ×2 at 0.0516 0.7732 0.8574
O ×2 at 0.7468 0.0629 0.8180
O ×2 at 0.3172 0.6223 0.6732
O ×2 at 0.5873 0.3089 0.6595
O ×2 at 0.3002 0.9668 0.6427
O ×2 at 0.8786 0.6956 0.5678
Volume 143.7 Å³ per formula unit, formation energy -2.975 eV/atom